## Crystal structure (computed, ±5 kJ/mol per atom)

Nb2MoW
Space group Fm-3m (No. 225), 16 atoms in the conventional cell
Cell: a = 6.426 Å
Nb ×8 at 0.7500 0.2500 0.7500
Mo ×4 at 0.0000 0.5000 0.0000
W ×4 at 0.0000 0.0000 0.0000
Volume 66.3 Å³ per formula unit, formation energy -26 kJ/mol

* * *

## Crystal structures (±0.03 eV/atom)

### NdMo2SbO9
Space group C2/c (No. 15), 104 atoms in the conventional cell
Cell: a = 13.013 Å, b = 14.322 Å, c = 10.842 Å, β = 123.64 °
Nd ×4 at 0.0000 0.8757 0.2500; neighbours 8 O at 2.40–2.45 Å
Nd ×4 at 0.0000 0.6727 0.7500; neighbours 8 O at 2.38–2.48 Å
Sb ×8 at 0.8657 0.5158 0.9636; neighbours 4 O at 1.98–2.29 Å
Mo ×8 at 0.6544 0.6062 0.5286; neighbours 4 O at 1.73–1.82 Å
Mo ×8 at 0.7472 0.6868 0.1973; neighbours 4 O at 1.74–1.82 Å
O ×8 at 0.9149 0.2127 0.0585; neighbours 1 Mo at 1.76 Å, 1 Nd at 2.38 Å
O ×8 at 0.2073 0.4213 0.6969; neighbours 1 Mo at 1.82 Å, 1 Sb at 1.98 Å
O ×8 at 0.0181 0.5563 0.6003; neighbours 2 Sb at 1.99–2.06 Å, 1 Nd at 2.43 Å
O ×8 at 0.8183 0.7331 0.7430; neighbours 1 Mo at 1.75 Å, 1 Nd at 2.48 Å
O ×8 at 0.8605 0.8385 0.9888; neighbours 1 Mo at 1.74 Å, 1 Nd at 2.43 Å
O ×8 at 0.8775 0.7370 0.2184; neighbours 1 Mo at 1.74 Å, 1 Nd at 2.45 Å
O ×8 at 0.1896 0.4087 0.4267; neighbours 1 Mo at 1.82 Å, 1 Sb at 2.29 Å, 1 Nd at 2.42 Å
O ×8 at 0.5776 0.4825 0.9005; neighbours 1 Mo at 1.73 Å, 1 Nd at 2.45 Å
O ×8 at 0.3589 0.5869 0.8200; neighbours 1 Mo at 1.77 Å, 1 Nd at 2.40 Å
Volume 210.3 Å³ per formula unit, formation energy -2.309 eV/atom

### Nd2MoSe2O10
Space group P-1 (No. 2), 30 atoms in the conventional cell
Cell: a = 5.336 Å, b = 6.849 Å, c = 12.477 Å, α = 85.77 °, β = 84.00 °, γ = 69.97 °
Nd ×2 at 0.9159 0.1124 0.6477; neighbours 8 O at 2.39–2.52 Å
Nd ×2 at 0.8331 0.3031 0.9518; neighbours 8 O at 2.39–2.51 Å
Mo ×2 at 0.6371 0.7200 0.5597; neighbours 4 O at 1.75–1.81 Å
Se ×2 at 0.3981 0.1040 0.1328; neighbours 3 O at 1.68–1.75 Å
Se ×2 at 0.7388 0.5734 0.2246; neighbours 3 O at 1.70–1.71 Å
O ×2 at 0.8165 0.8331 0.7569; neighbours 1 Se at 1.68 Å, 1 Nd at 2.44 Å
O ×2 at 0.4143 0.7157 0.2034; neighbours 1 Se at 1.71 Å, 2 Nd at 2.48 Å
O ×2 at 0.1418 0.4955 0.9035; neighbours 1 Se at 1.70 Å, 2 Nd at 2.39–2.44 Å
O ×2 at 0.8462 0.8796 0.5290; neighbours 1 Mo at 1.81 Å, 2 Nd at 2.40–2.43 Å
O ×2 at 0.1635 0.5253 0.3933; neighbours 1 Mo at 1.75 Å, 1 Nd at 2.39 Å
O ×2 at 0.4781 0.2938 0.5657; neighbours 1 Mo at 1.76 Å, 1 Nd at 2.52 Å
O ×2 at 0.6444 0.1652 0.3509; neighbours 1 Mo at 1.76 Å, 1 Nd at 2.46 Å
O ×2 at 0.5629 0.6674 0.9188; neighbours 1 Se at 1.72 Å, 2 Nd at 2.45–2.48 Å
O ×2 at 0.1879 0.0579 0.0466; neighbours 1 Se at 1.75 Å, 2 Nd at 2.41–2.51 Å
O ×2 at 0.1214 0.2352 0.7787; neighbours 1 Se at 1.71 Å, 2 Nd at 2.41–2.49 Å
Volume 212.8 Å³ per formula unit, formation energy -2.321 eV/atom

### Nd2Mo6TeO46
Space group P-1 (No. 2), 55 atoms in the conventional cell
Cell: a = 8.280 Å, b = 8.747 Å, c = 11.543 Å, α = 91.07 °, β = 90.65 °, γ = 103.66 °
Nd ×2 at 0.2175 0.2534 0.6884; neighbours 8 O at 2.22–2.91 Å
Te ×1 at 0.0000 0.5000 0.5000; neighbours 6 O at 1.89–2.00 Å
Mo ×2 at 0.0082 0.4710 0.2147; neighbours 6 O at 1.68–2.53 Å
Mo ×2 at 0.2932 0.7597 0.3474; neighbours 6 O at 1.68–2.62 Å
Mo ×2 at 0.7492 0.1784 0.3465; neighbours 6 O at 1.68–2.61 Å
O ×2 at 0.2300 0.1835 0.3927; neighbours 2 O at 1.25–1.29 Å
O ×2 at 0.2370 0.8861 0.2559; neighbours 1 Mo at 1.68 Å
O ×2 at 0.2332 0.5680 0.2643; neighbours 2 Mo at 1.87–1.93 Å
O ×2 at 0.5088 0.7843 0.3382; neighbours 1 Mo at 1.75 Å, 1 Nd at 2.39 Å
O ×2 at 0.7343 0.1448 0.5080; neighbours 2 Mo at 1.89 Å
O ×2 at 0.3138 0.4477 0.5677; neighbours 1 O at 1.44 Å, 1 Nd at 2.22 Å
O ×2 at 0.4221 0.4409 0.8392; neighbours 1 O at 1.29 Å, 1 Nd at 2.67 Å
O ×2 at 0.1689 0.0908 0.9877; neighbours 1 O at 1.21 Å
O ×2 at 0.7871 0.3392 0.2381; neighbours 2 Mo at 1.87–1.94 Å
O ×2 at 0.2461 0.5728 0.5244; neighbours 1 O at 1.44 Å, 1 Te at 2.00 Å, 2 Mo at 2.61 Å
O ×2 at 0.2741 0.1456 0.9189; neighbours 1 O at 1.21 Å, 1 Nd at 2.91 Å
O ×2 at 0.5478 0.1088 0.3102; neighbours 1 Mo at 1.68 Å
O ×2 at 0.9327 0.6289 0.1648; neighbours 1 Mo at 1.75 Å, 1 Nd at 2.46 Å
O ×2 at 0.1523 0.1190 0.4821; neighbours 1 O at 1.29 Å, 1 Nd at 2.63 Å
O ×2 at 0.6035 0.6597 0.8631; neighbours 1 O at 1.24 Å
O ×2 at 0.9854 0.3441 0.6133; neighbours 1 Te at 1.89 Å, 2 Mo at 2.32–2.53 Å, 1 Nd at 2.40 Å
O ×2 at 0.3721 0.2678 0.4107; neighbours 1 O at 1.25 Å
O ×2 at 0.8438 0.0294 0.2994; neighbours 1 Mo at 1.75 Å, 1 Nd at 2.41 Å
O ×2 at 0.9865 0.6453 0.6220; neighbours 1 Te at 1.90 Å, 2 Mo at 2.16–2.38 Å
O ×2 at 0.5072 0.5684 0.7955; neighbours 2 O at 1.24–1.29 Å
O ×2 at 0.0591 0.3727 0.0999; neighbours 1 Mo at 1.68 Å
O ×2 at 0.6392 0.1615 0.0115; neighbours 1 O at 1.21 Å
O ×2 at 0.6853 0.2952 0.9795; neighbours 1 O at 1.21 Å
Volume 812.2 Å³ per formula unit, formation energy -1.102 eV/atom